Relaxed crystal structure (computed, ±0.03 eV per atom)

### KMg6CO8
Space group Pm (No. 6), 16 atoms in the conventional cell
Cell: a = 5.108 Å, b = 6.624 Å, c = 5.720 Å, β = 96.34 °
K ×1 at 0.0660 0.0000 0.1299; neighbours 8 O at 2.48–3.41 Å
Mg ×1 at 0.5605 0.0000 0.4376; neighbours 4 O at 1.89–2.03 Å
Mg ×1 at 0.5096 0.5000 0.4071; neighbours 4 O at 1.92–2.12 Å
Mg ×2 at 0.0418 0.7297 0.5865; neighbours 4 O at 1.90–2.07 Å
Mg ×2 at 0.5772 0.7468 0.9095; neighbours 4 O at 1.96–2.14 Å
C ×1 at 0.1074 0.5000 0.9224; neighbours 3 O at 1.34–1.43 Å
O ×2 at 0.9701 0.6724 0.9285; neighbours 1 C at 1.34 Å, 2 Mg at 2.06 Å, 1 K at 2.48 Å
O ×2 at 0.4259 0.7477 0.5755; neighbours 4 Mg at 1.97–2.00 Å, 1 K at 3.41 Å
O ×1 at 0.9196 0.0000 0.5582; neighbours 3 Mg at 1.89 Å, 2 K at 2.64–3.27 Å
O ×1 at 0.8861 0.5000 0.4181; neighbours 3 Mg at 1.92 Å
O ×1 at 0.5535 0.0000 0.0829; neighbours 3 Mg at 1.96–2.03 Å, 2 K at 2.53–2.60 Å
O ×1 at 0.3678 0.5000 0.0440; neighbours 1 C at 1.43 Å, 3 Mg at 2.12–2.14 Å
Volume 192.4 Å³ per formula unit, formation energy -38.03 eV per formula unit